Bond lengths by coordination number (calculated)

- V–N: neighbours 6, average length, median 2.11 Å, average length, middle 80% 2.07–2.20 Å, crystals 11, example VCN2
- Nb–N: neighbours 6, average length, median 2.18 Å, average length, middle 80% 2.11–2.23 Å, crystals 29, example Nb20N17
- Ta–N: neighbours 6, average length, median 2.15 Å, average length, middle 80% 2.07–2.20 Å, crystals 34, example Ta5N6


{"bond": "V(V)–N", "neighbours": "4", "average length, median (Å)": "1.82", "average length, middle 80% (Å)": "1.80–1.87", "crystals": "20", "example": "Cd2VN3"}
{"bond": "Nb(V)–N", "neighbours": "4", "average length, median (Å)": "1.95", "average length, middle 80% (Å)": "1.92–1.97", "crystals": "15", "example": "Li7NbN4"}
{"bond": "Ta(V)–N", "neighbours": "4", "average length, median (Å)": "1.95", "average length, middle 80% (Å)": "1.93–1.96", "crystals": "13", "example": "Mg2TaN3"}


| bond | neighbours | average length, median (Å) | average length, middle 80% (Å) | crystals | example |
| --- | --- | --- | --- | --- | --- |
| Cr–F | 6 | 1.90 | 1.82–1.91 | 176 | Na3Sr4Cr5F26 |
| Mo–F | 6 | 2.03 | 1.96–2.04 | 62 | K3MoF6 |
| W–F | 6 | 1.97 | 1.88–2.06 | 25 | WF5 |


| bond | neighbours | average length, median (Å) | average length, middle 80% (Å) | crystals | example |
| --- | --- | --- | --- | --- | --- |
| Cr(III)–F | 6 | 1.90 | 1.89–1.91 | 64 | K2NaCrF6 |
| Mo(III)–F | 6 | 2.04 | 2.03–2.05 | 31 | CaMoF5 |
| W(III)–F | 6 | 2.05 | 2.05–2.06 | 10 | MgWF5 |